Crystal structure (calculated, ±0.03 eV/atom)

CuFe5O8
Space group F-43m (No. 216), 56 atoms in the conventional cell
Cell: a = 8.386 Å
Fe ×4 at 0.5000 0.5000 0.5000; neighbours 4 O at 1.91 Å
Fe ×16 at 0.3775 0.6225 0.8775; neighbours 6 O at 1.98–2.06 Å
Cu ×4 at 0.7500 0.7500 0.7500; neighbours 4 O at 1.99 Å
O ×16 at 0.3871 0.3871 0.8871; neighbours 3 Fe at 1.98 Å, 1 Cu at 1.99 Å
O ×16 at 0.6318 0.3682 0.6318; neighbours 4 Fe at 1.91–2.06 Å
Volume 147.4 Å³ per formula unit, formation energy -1.547 eV/atom

Crystal structures (±0.03 eV per atom)

CuFe2O4
Space group Cm (No. 8), 84 atoms in the conventional cell
Cell: a = 10.432 Å, b = 5.830 Å, c = 14.418 Å, β = 93.13 °
Fe ×2 at 0.4984 0.5000 0.0025
Fe ×4 at 0.4098 0.7492 0.7912
Fe ×2 at 0.3328 0.0000 0.9554
Fe ×2 at 0.3420 0.0000 0.5777
Fe ×4 at 0.0837 0.7497 0.4590
Fe ×2 at 0.0140 0.0000 0.2466
Fe ×2 at 0.1532 0.5000 0.6727
Fe ×4 at 0.2555 0.2547 0.1256
Fe ×2 at 0.3254 0.0000 0.3376
Cu ×2 at 0.1687 0.5000 0.9140
Cu ×2 at 0.1620 0.0000 0.7917
Cu ×2 at 0.4975 0.5000 0.6256
Cu ×2 at 0.3335 0.5000 0.4582
Cu ×2 at 0.1686 0.5000 0.2916
Cu ×2 at 0.0054 0.5000 0.1244
O ×2 at 0.4823 0.0000 0.8732
O ×4 at 0.2560 0.7721 0.8689
O ×2 at 0.3445 0.0000 0.7064
O ×4 at 0.0686 0.7670 0.7145
O ×2 at 0.1707 0.0000 0.5324
O ×2 at 0.4826 0.5000 0.8744
O ×4 at 0.4263 0.2691 0.5364
O ×2 at 0.0158 0.0000 0.3758
O ×2 at 0.3244 0.5000 0.7168
O ×4 at 0.2408 0.2684 0.3800
O ×2 at 0.3438 0.5000 0.2008
O ×2 at 0.1510 0.5000 0.5424
O ×4 at 0.0974 0.2660 0.2029
O ×2 at 0.1841 0.5000 0.0480
O ×2 at 0.4962 0.0000 0.3842
O ×4 at 0.4131 0.7665 0.0456
O ×2 at 0.3227 0.0000 0.2076
O ×2 at 0.1780 0.0000 0.0420
Volume 73.0 Å³ per formula unit, formation energy -9.99 eV per formula unit

---

Cu3Fe9O16
Space group P-4m2 (No. 115), 28 atoms in the conventional cell
Cell: a = 5.926 Å, c = 8.428 Å
Fe ×1 at 0.5000 0.5000 0.5000
Fe ×4 at 0.7540 0.0000 0.6258
Fe ×4 at 0.5000 0.7528 0.8773
Cu ×2 at 0.0000 0.5000 0.7550
Cu ×1 at 0.0000 0.0000 0.0000
O ×4 at 0.0000 0.2312 0.6131
O ×4 at 0.5000 0.7612 0.6270
O ×4 at 0.7201 0.0000 0.8544
O ×4 at 0.2717 0.5000 0.8851
Volume 296.0 Å³ per formula unit, formation energy -41.09 eV per formula unit

---

Cu3Fe9O16
Space group P-1 (No. 2), 28 atoms in the conventional cell
Cell: a = 5.947 Å, b = 5.979 Å, c = 8.231 Å, α = 90.21 °, β = 90.51 °, γ = 92.87 °
Fe ×2 at 0.7372 0.0148 0.6222
Fe ×2 at 0.7643 0.4939 0.8754
Fe ×2 at 0.7495 0.7526 0.2523
Fe ×1 at 0.5000 0.0000 0.0000
Fe ×1 at 0.5000 0.5000 0.5000
Fe ×1 at 0.0000 0.0000 0.0000
Cu ×2 at 0.7520 0.2530 0.2505
Cu ×1 at 0.0000 0.5000 0.5000
O ×2 at 0.7526 0.7563 0.0055
O ×2 at 0.5249 0.9984 0.2473
O ×2 at 0.7684 0.2389 0.0106
O ×2 at 0.2700 0.2439 0.5066
O ×2 at 0.0246 0.4925 0.7417
O ×2 at 0.5082 0.4752 0.7421
O ×2 at 0.2539 0.7240 0.5102
O ×2 at 0.0077 0.9774 0.2422
Volume 292.3 Å³ per formula unit, formation energy -41.75 eV per formula unit

---

CuFe2P4O14
Space group P2_1/c (No. 14), 42 atoms in the conventional cell
Cell: a = 6.567 Å, b = 5.143 Å, c = 16.698 Å, β = 111.18 °
Fe ×4 at 0.7157 0.7566 0.8807
Cu ×2 at 0.5000 0.0000 0.0000
P ×4 at 0.6158 0.7472 0.1684
P ×4 at 0.9518 0.7208 0.0949
O ×4 at 0.0205 0.4457 0.0870
O ×4 at 0.1329 0.9149 0.1185
O ×4 at 0.6273 0.7735 0.2585
O ×4 at 0.4832 0.5260 0.1169
O ×4 at 0.7589 0.7002 0.5131
O ×4 at 0.8597 0.7823 0.6712
O ×4 at 0.5396 0.4939 0.6191
Volume 262.9 Å³ per formula unit, formation energy -46.18 eV per formula unit